## Crystal structures (calculated, ±5 kJ/mol per atom)

K2Bi8Se13
Space group P2_1/m (No. 11), 46 atoms in the conventional cell
Cell: a = 17.398 Å, b = 4.159 Å, c = 18.395 Å, β = 90.96 °
K ×2 at 0.0144 0.7500 0.3490; neighbours 9 Se at 3.23–3.64 Å
K ×2 at 0.7496 0.7500 0.2694; neighbours 8 Se at 3.18–3.58 Å
Bi ×2 at 0.8342 0.2500 0.4645; neighbours 5 Se at 2.59–3.33 Å
Bi ×2 at 0.5164 0.2500 0.7561; neighbours 6 Se at 2.83–3.04 Å
Bi ×2 at 0.3908 0.7500 0.9807; neighbours 6 Se at 2.83–3.05 Å
Bi ×2 at 0.4214 0.7500 0.5736; neighbours 6 Se at 2.81–3.14 Å
Bi ×2 at 0.9977 0.7500 0.8992; neighbours 6 Se at 2.81–3.08 Å
Bi ×2 at 0.1940 0.2500 0.9497; neighbours 6 Se at 2.81–3.08 Å
Bi ×2 at 0.6749 0.7500 0.6227; neighbours 6 Se at 2.75–3.29 Å
Bi ×2 at 0.7793 0.2500 0.8056; neighbours 8 Se at 2.78–3.59 Å
Se ×2 at 0.8732 0.2500 0.3295; neighbours 1 Bi at 2.59 Å, 4 K at 3.18–3.23 Å
Se ×2 at 0.4065 0.7500 0.7252; neighbours 3 Bi at 2.81–2.88 Å, 2 K at 3.42 Å
Se ×2 at 0.4483 0.7500 0.4051; neighbours 6 Bi at 3.02–3.14 Å
Se ×2 at 0.2734 0.7500 0.8725; neighbours 3 Bi at 2.83–2.88 Å, 2 K at 3.36 Å
Se ×2 at 0.6433 0.7500 0.7684; neighbours 5 Bi at 2.75–3.22 Å
Se ×2 at 0.0726 0.2500 0.8261; neighbours 3 Bi at 2.81–3.08 Å, 2 K at 3.54–3.58 Å
Se ×2 at 0.9267 0.7500 0.5118; neighbours 2 Bi at 2.76 Å, 3 K at 3.38–3.44 Å
Se ×2 at 0.4797 0.2500 0.9051; neighbours 4 Bi at 2.83–3.05 Å
Se ×2 at 0.8853 0.7500 0.7816; neighbours 3 Bi at 2.82–2.89 Å, 2 K at 3.64 Å
Se ×2 at 0.7840 0.2500 0.6548; neighbours 3 Bi at 2.78–2.87 Å, 1 K at 3.51 Å
Se ×2 at 0.1083 0.7500 0.0299; neighbours 6 Bi at 2.97–3.58 Å
Se ×2 at 0.3082 0.2500 0.0598; neighbours 5 Bi at 2.81–3.59 Å
Se ×2 at 0.3142 0.2500 0.5559; neighbours 5 Bi at 2.81–3.33 Å, 1 K at 3.42 Å
Volume 665.4 Å³ per formula unit, formation energy -1029 kJ/mol

---

K2SnBi
Space group P2_1/m (No. 11), 16 atoms in the conventional cell
Cell: a = 6.721 Å, b = 6.489 Å, c = 13.216 Å, β = 90.12 °
K ×2 at 0.6068 0.7500 0.8333; neighbours 4 Bi at 3.52–3.80 Å, 4 Sn at 3.73–3.94 Å, 7 K at 3.84–4.63 Å
K ×2 at 0.6189 0.2500 0.6676; neighbours 4 Bi at 3.54–3.83 Å, 4 Sn at 3.77–4.12 Å, 7 K at 3.84–4.45 Å
K ×2 at 0.1579 0.2500 0.4961; neighbours 4 Bi at 3.60–3.75 Å, 7 K at 3.84–4.63 Å, 4 Sn at 3.84–3.98 Å
K ×2 at 0.8381 0.2500 0.9854; neighbours 4 Bi at 3.57–3.81 Å, 4 Sn at 3.81–3.91 Å, 7 K at 3.84–4.45 Å
Sn ×4 at 0.0885 0.9838 0.7529; neighbours 2 Sn at 3.03–3.45 Å, 2 Bi at 3.03 Å, 8 K at 3.73–4.12 Å
Bi ×2 at 0.6627 0.7500 0.1066; neighbours 2 Sn at 3.04 Å, 8 K at 3.54–3.81 Å
Bi ×2 at 0.6565 0.2500 0.3976; neighbours 2 Sn at 3.03 Å, 8 K at 3.52–3.83 Å
Volume 144.1 Å³ per formula unit, formation energy -160 kJ/mol

---

KTl2Bi
Space group Fm-3m (No. 225), 16 atoms in the conventional cell
Cell: a = 7.970 Å
K ×4 at 0.0000 0.0000 0.5000; neighbours 8 Tl at 3.45 Å, 6 Bi at 3.99 Å
Tl ×8 at 0.7500 0.7500 0.7500; neighbours 4 K at 3.45 Å, 4 Bi at 3.45 Å
Bi ×4 at 0.5000 0.0000 0.5000; neighbours 8 Tl at 3.45 Å, 6 K at 3.99 Å
Volume 126.6 Å³ per formula unit, formation energy -80 kJ/mol
Same arrangement of atoms: NdDyTl2, MgLuZn2, Be2RuPt, YHoAl2

---

K4ZnBi2
Space group C222_1 (No. 20), 28 atoms in the conventional cell
Cell: a = 6.190 Å, b = 10.421 Å, c = 17.195 Å
K ×8 at 0.4033 0.3352 0.1031; neighbours 4 Bi at 3.48–3.60 Å, 9 K at 3.91–5.03 Å, 1 Zn at 3.97 Å
K ×4 at 0.3938 0.0000 0.0000; neighbours 6 Bi at 3.86–4.02 Å, 8 K at 3.91–4.35 Å
K ×4 at 0.5000 0.0025 0.2500; neighbours 3 Zn at 3.52 Å, 4 Bi at 3.90–4.28 Å, 8 K at 3.96–4.80 Å
Zn ×4 at 0.5000 0.6652 0.2500; neighbours 2 Bi at 2.56 Å, 5 K at 3.52–3.97 Å
Bi ×8 at 0.3942 0.6733 0.1061; neighbours 1 Zn at 2.56 Å, 9 K at 3.48–4.28 Å
Volume 277.3 Å³ per formula unit, formation energy -295 kJ/mol

---

K6ZnBi5
Space group Pmmn (No. 59), 24 atoms in the conventional cell, origin choice 2
Cell: a = 5.434 Å, b = 15.141 Å, c = 11.455 Å
K ×4 at 0.2500 0.6173 0.5601; neighbours 5 Bi at 3.52–3.78 Å, 2 Zn at 3.56 Å, 8 K at 4.02–4.76 Å
K ×4 at 0.7500 0.5171 0.8158; neighbours 6 Bi at 3.61–3.89 Å, 8 K at 4.10–5.05 Å
K ×2 at 0.7500 0.2500 0.1061; neighbours 6 Bi at 3.55–3.77 Å, 7 K at 4.01–4.54 Å
K ×2 at 0.7500 0.2500 0.7559; neighbours 8 Bi at 3.65–3.68 Å, 2 Zn at 3.69 Å, 5 K at 4.01–4.14 Å
Zn ×2 at 0.2500 0.2500 0.5384; neighbours 3 Bi at 2.66–2.71 Å, 6 K at 3.56–3.69 Å
Bi ×4 at 0.2500 0.1001 0.6681; neighbours 1 Zn at 2.71 Å, 1 Bi at 3.00 Å, 7 K at 3.52–3.78 Å
Bi ×4 at 0.2500 0.1487 0.9219; neighbours 2 Bi at 3.00–3.07 Å, 7 K at 3.61–3.89 Å
Bi ×2 at 0.2500 0.2500 0.3062; neighbours 1 Zn at 2.66 Å, 8 K at 3.55–3.79 Å
Volume 471.3 Å³ per formula unit, formation energy -504 kJ/mol

---

La5Bi3
Space group P6_3/mcm (No. 193), 16 atoms in the conventional cell
Cell: a = 9.608 Å, c = 6.646 Å
La ×4 at 0.6667 0.3333 0.0000; neighbours 8 La at 3.32–4.02 Å, 6 Bi at 3.41 Å
La ×6 at 0.7493 0.7493 0.7500; neighbours 5 Bi at 3.26–3.57 Å, 10 La at 4.02–4.17 Å
Bi ×6 at 0.3865 0.3865 0.7500; neighbours 9 La at 3.26–3.57 Å
Volume 265.6 Å³ per formula unit, formation energy -779 kJ/mol
Same arrangement of atoms: Nd5Sb3, V5Si3, Y5Tl3, Pr5Sn3

---

Mg6LaBi
Space group Amm2 (No. 38), 16 atoms in the conventional cell
Cell: a = 5.264 Å, b = 6.422 Å, c = 12.231 Å
La ×2 at 0.0000 0.5000 0.6786
Mg ×4 at 0.0000 0.2495 0.9238
Mg ×4 at 0.5000 0.7435 0.5663
Mg ×2 at 0.5000 0.5000 0.8457
Mg ×2 at 0.5000 0.0000 0.8261
Bi ×2 at 0.0000 0.0000 0.6672
Volume 206.7 Å³ per formula unit, formation energy -102 kJ/mol

La3Mn8BiO20
Space group Pm (No. 6), 32 atoms in the conventional cell
Cell: a = 7.596 Å, b = 5.719 Å, c = 8.654 Å, β = 90.12 °
La ×1 at 0.6406 0.0000 0.3301
La ×1 at 0.8526 0.0000 0.8258
La ×1 at 0.1448 0.0000 0.1721
Mn ×1 at 0.0948 0.5000 0.8525
Mn ×1 at 0.9088 0.5000 0.1473
Mn ×1 at 0.5854 0.5000 0.6498
Mn ×1 at 0.4079 0.5000 0.3523
Mn ×2 at 0.4999 0.2590 0.9989
Mn ×2 at 0.0019 0.7403 0.4992
Bi ×1 at 0.3441 0.0000 0.6732
O ×1 at 0.3479 0.5000 0.9384
O ×1 at 0.6516 0.5000 0.0626
O ×1 at 0.8515 0.5000 0.5661
O ×1 at 0.1521 0.5000 0.4364
O ×1 at 0.3451 0.0000 0.9458
O ×1 at 0.6528 0.0000 0.0506
O ×1 at 0.8496 0.0000 0.5496
O ×1 at 0.1571 0.0000 0.4513
O ×2 at 0.1042 0.2509 0.7044
O ×2 at 0.9053 0.2531 0.2947
O ×2 at 0.5951 0.7459 0.7959
O ×2 at 0.4041 0.7476 0.2052
O ×2 at 0.4966 0.2807 0.5015
O ×2 at 0.9995 0.7190 0.9982
Volume 375.9 Å³ per formula unit, formation energy -7442 kJ/mol

LaMn8Bi3O20
Space group Pm (No. 6), 32 atoms in the conventional cell
Cell: a = 7.539 Å, b = 5.736 Å, c = 8.564 Å, β = 90.12 °
La ×1 at 0.3609 0.5000 0.3327
Mn ×1 at 0.0880 0.0000 0.1505
Mn ×1 at 0.9055 0.0000 0.8514
Mn ×1 at 0.5970 0.0000 0.3522
Mn ×1 at 0.4081 0.0000 0.6493
Mn ×2 at 0.4990 0.2404 0.9993
Mn ×2 at 0.9996 0.7589 0.4982
Bi ×1 at 0.6671 0.5000 0.6711
Bi ×1 at 0.8498 0.5000 0.1644
Bi ×1 at 0.1602 0.5000 0.8297
O ×1 at 0.3526 0.0000 0.0727
O ×1 at 0.6449 0.0000 0.9280
O ×1 at 0.8517 0.0000 0.4306
O ×1 at 0.1469 0.0000 0.5694
O ×2 at 0.5035 0.2156 0.5014
O ×2 at 0.9973 0.7828 0.0000
O ×1 at 0.3458 0.5000 0.0513
O ×1 at 0.6554 0.5000 0.9461
O ×1 at 0.8432 0.5000 0.4458
O ×1 at 0.1522 0.5000 0.5564
O ×2 at 0.1015 0.2475 0.2974
O ×2 at 0.8896 0.2467 0.7010
O ×2 at 0.6077 0.7500 0.2022
O ×2 at 0.3872 0.7541 0.7996
Volume 370.3 Å³ per formula unit, formation energy -6103 kJ/mol

LaMn2BiO6
Space group Pmc2_1 (No. 26), 20 atoms in the conventional cell
Cell: a = 7.586 Å, b = 5.451 Å, c = 5.838 Å
La ×2 at 0.5000 0.2370 0.4376
Mn ×4 at 0.7524 0.7504 0.5000
Bi ×2 at 0.0000 0.2570 0.5638
O ×4 at 0.2904 0.0319 0.6858
O ×4 at 0.7939 0.4615 0.3205
O ×2 at 0.0000 0.1548 0.9717
O ×2 at 0.5000 0.3274 0.0143
Volume 120.7 Å³ per formula unit, formation energy -2214 kJ/mol

Ni4LaBi3O12
Space group P1 (No. 1), 20 atoms in the conventional cell
Cell: a = 5.379 Å, b = 5.621 Å, c = 7.760 Å, α = 87.53 °, β = 89.95 °, γ = 88.46 °
La ×1 at 0.0143 0.9413 0.2467
Ni ×1 at 0.9995 0.4978 0.5039
Ni ×1 at 0.0066 0.4971 0.9982
Ni ×1 at 0.5038 0.0024 0.9983
Ni ×1 at 0.4953 0.0033 0.5030
Bi ×1 at 0.9978 0.0532 0.7756
Bi ×1 at 0.5207 0.5629 0.7297
Bi ×1 at 0.4881 0.4428 0.2832
O ×1 at 0.8560 0.5299 0.2515
O ×1 at 0.1526 0.4763 0.7478
O ×1 at 0.2125 0.2334 0.4196
O ×1 at 0.7803 0.7710 0.5777
O ×1 at 0.3995 0.9196 0.7582
O ×1 at 0.5868 0.0828 0.2431
O ×1 at 0.6642 0.3199 0.5443
O ×1 at 0.3138 0.6977 0.4456
O ×1 at 0.8262 0.8157 0.9578
O ×1 at 0.1686 0.1667 0.0181
O ×1 at 0.3232 0.6558 0.0866
O ×1 at 0.6901 0.3305 0.9112
Volume 234.3 Å³ per formula unit, formation energy -2747 kJ/mol

La2Bi2O7
Space group Imma (No. 74), 44 atoms in the conventional cell
Cell: a = 7.716 Å, b = 7.969 Å, c = 11.090 Å
La ×4 at 0.0000 0.5000 0.0000
La ×4 at 0.2500 0.2500 0.7500
Bi ×4 at 0.7500 0.2500 0.2500
Bi ×4 at 0.5000 0.5000 0.0000
O ×4 at 0.5000 0.2500 0.3660
O ×16 at 0.7009 0.4825 0.1243
O ×4 at 0.5000 0.2500 0.6302
O ×4 at 0.0000 0.2500 0.5644
Volume 170.5 Å³ per formula unit, formation energy -2459 kJ/mol

La2BiO5
Space group C2 (No. 5), 32 atoms in the conventional cell
Cell: a = 5.648 Å, b = 16.939 Å, c = 5.569 Å, β = 94.11 °
La ×2 at 0.0000 0.9934 0.5000
La ×2 at 0.0000 0.6553 0.5000
La ×2 at 0.5000 0.6571 0.0000
La ×2 at 0.5000 0.8187 0.5000
Bi ×2 at 0.0000 0.5061 0.0000
Bi ×2 at 0.0000 0.8014 0.0000
O ×4 at 0.2406 0.5784 0.2387
O ×4 at 0.2494 0.7457 0.2531
O ×4 at 0.7545 0.5468 0.2369
O ×4 at 0.7643 0.7407 0.2415
O ×4 at 0.6575 0.9204 0.2345
Volume 132.9 Å³ per formula unit, formation energy -2077 kJ/mol

La2Bi7O14
Space group P1 (No. 1), 23 atoms in the conventional cell
Cell: a = 6.992 Å, b = 7.002 Å, c = 9.465 Å, α = 97.65 °, β = 97.38 °, γ = 118.17 °
La ×1 at 0.9615 0.9698 0.9727
La ×1 at 0.6316 0.3194 0.0071
Bi ×1 at 0.8175 0.7530 0.3259
Bi ×1 at 0.2719 0.6199 0.9751
Bi ×1 at 0.5377 0.8567 0.6671
Bi ×1 at 0.0925 0.4393 0.3135
Bi ×1 at 0.1893 0.2234 0.6675
Bi ×1 at 0.9126 0.5816 0.6687
Bi ×1 at 0.3964 0.1623 0.3278
O ×1 at 0.7201 0.7003 0.1036
O ×1 at 0.4282 0.5009 0.3408
O ×1 at 0.6321 0.0077 0.8857
O ×1 at 0.6706 0.6690 0.7394
O ×1 at 0.1478 0.7746 0.3378
O ×1 at 0.0295 0.3662 0.0899
O ×1 at 0.2318 0.5733 0.7313
O ×1 at 0.2766 0.3154 0.8997
O ×1 at 0.1338 0.9213 0.7448
O ×1 at 0.7461 0.3890 0.2740
O ×1 at 0.0460 0.1013 0.2932
O ×1 at 0.9407 0.5716 0.8911
O ×1 at 0.8601 0.1289 0.6375
O ×1 at 0.3256 0.0552 0.1056
Volume 395.0 Å³ per formula unit, formation energy -3743 kJ/mol